## Polymorphs of YZrO3 (computed, ±7 meV/atom)

A) C2, 68.2 Å³ per formula unit, energy above the lowest 0 meV/atom; a = 14.590 Å, b = 10.239 Å, c = 10.288 Å, β = 134.8 °
   Y: 6 O at 2.18–2.35 Å
   Zr: 6 O at 2.07–2.44 Å
   O: 1 to 3 Zr at 2.07–2.44 Å, 1 to 3 Y at 2.18–2.35 Å

B) I2_12_12_1, 68.7 Å³ per formula unit, energy above the lowest 49 meV/atom; a = 10.294 Å, b = 10.320 Å, c = 10.343 Å
   Y: 6 O at 2.20–2.36 Å
   Zr: 6 O at 2.06–2.34 Å
   O: 1 to 3 Y at 2.20–2.36 Å, 1 to 3 Zr at 2.06–2.34 Å


## Polymorphs of Mg6YZr (±1.2 kcal/mol)

1) Cmmm, 186.6 Å³ per formula unit, energy above the lowest 0.0 kcal/mol
   Y: 12 Mg at 3.16–3.37 Å, 2 Zr at 4.22 Å, 2 Y at 4.70 Å
   Mg: 2 Zr at 3.16 Å, 2 Y at 3.16 Å, 8 Mg at 3.16–3.32 Å
   Mg: 8 Mg at 3.06–3.32 Å, 2 Zr at 3.11 Å, 2 Y at 3.21 Å
   Mg: 8 Mg at 3.06–3.26 Å, 2 Zr at 3.27 Å, 2 Y at 3.37 Å
   Zr: 12 Mg at 3.11–3.27 Å, 2 Y at 4.22 Å

2) P-6m2, 184.8 Å³ per formula unit, energy above the lowest 0.9 kcal/mol
   Y: 12 Mg at 3.18–3.24 Å, 6 Zr at 4.52 Å
   Mg: 2 Zr at 3.14 Å, 8 Mg at 3.15–3.29 Å, 2 Y at 3.24 Å
   Mg: 8 Mg at 3.15–3.32 Å, 2 Y at 3.18 Å, 2 Zr at 3.24 Å
   Zr: 12 Mg at 3.14–3.24 Å, 6 Y at 4.52 Å


## Crystal structures (±0.05 eV/atom)

Na6Zn4Zr4Si3S9O48
Space group P1 (No. 1), 222 atoms in the conventional cell
Cell: a = 8.774 Å, b = 15.324 Å, c = 22.333 Å, α = 89.64 °, β = 89.55 °, γ = 89.74 °
Na: neighbours 5 to 9 O at 2.23–3.04 Å
Zr: neighbours 6 O at 1.89–2.27 Å
Zn: neighbours 4 to 6 O at 1.83–2.32 Å
Si: neighbours 4 O at 1.56–1.68 Å
S: neighbours 4 O at 1.43–1.51 Å
O: neighbours 0 to 1 S at 1.43–1.51 Å, 0 to 1 Zn at 1.83–2.32 Å, 0 to 2 Na at 2.23–3.04 Å, 0 to 1 Zr at 1.89–2.27 Å, 0 to 1 Si at 1.56–1.68 Å
Volume 1000.9 Å³ per formula unit, formation energy -2.256 eV/atom

Nb3Cr8Al
Space group R3m (No. 160), 36 atoms in the conventional cell
Cell: a = 4.892 Å, c = 23.954 Å
Nb ×3; neighbours 12 Cr at 2.87 Å, 4 Nb at 3.00–3.02 Å
Nb ×3; neighbours 12 Cr at 2.86–2.91 Å, 1 Al at 2.97 Å, 3 Nb at 3.00 Å
Nb ×3; neighbours 12 Cr at 2.83–2.87 Å, 3 Al at 2.99 Å, 1 Nb at 3.02 Å
Al ×3; neighbours 12 Cr at 2.85–2.87 Å, 4 Nb at 2.97–2.99 Å
Cr ×9; neighbours 6 Cr at 2.43–2.46 Å, 4 Nb at 2.83–2.88 Å, 2 Al at 2.86 Å
Cr ×9; neighbours 6 Cr at 2.43–2.46 Å, 1 Al at 2.85 Å, 5 Nb at 2.87–2.91 Å
Cr ×3; neighbours 6 Cr at 2.43 Å, 3 Nb at 2.86 Å, 3 Al at 2.87 Å
Cr ×3; neighbours 6 Cr at 2.45 Å, 6 Nb at 2.87 Å
Volume 165.5 Å³ per formula unit, formation energy -0.050 eV/atom

MnPtC6N6
Space group Fm-3m (No. 225), 56 atoms in the conventional cell
Cell: a = 10.251 Å
Mn ×4; neighbours 6 N at 1.97 Å
Pt ×4; neighbours 6 C at 2.00 Å
C ×24; neighbours 1 N at 1.15 Å, 1 Pt at 2.00 Å
N ×24; neighbours 1 C at 1.15 Å, 1 Mn at 1.97 Å
Volume 269.3 Å³ per formula unit, formation energy 0.327 eV/atom

Na2S
Space group Fm-3m (No. 225), 12 atoms in the conventional cell
Cell: a = 6.493 Å
Na ×8; neighbours 4 S at 2.81 Å
S ×4; neighbours 8 Na at 2.81 Å
Volume 68.4 Å³ per formula unit, formation energy -1.284 eV/atom

Mg14BSbO16
Space group Pm (No. 6), 32 atoms in the conventional cell
Cell: a = 4.222 Å, b = 8.608 Å, c = 8.562 Å, β = 90.48 °
Mg ×1; neighbours 6 O at 1.93–2.23 Å
Mg ×1; neighbours 6 O at 2.08–2.11 Å
Mg ×1; neighbours 6 O at 2.02–2.34 Å
Mg ×1; neighbours 6 O at 2.02–2.55 Å
Mg ×1; neighbours 6 O at 2.11–2.18 Å
Mg ×1; neighbours 6 O at 2.10–2.20 Å
Mg ×2; neighbours 6 O at 2.10–2.31 Å
Mg ×2; neighbours 6 O at 2.07–2.24 Å
Mg ×2; neighbours 6 O at 2.05–2.25 Å
Mg ×2; neighbours 6 O at 2.01–2.29 Å
B ×1; neighbours 2 O at 1.43–1.45 Å
Sb ×1; neighbours 5 O at 1.91–2.26 Å
O ×2; neighbours 5 Mg at 1.93–2.13 Å
O ×2; neighbours 5 Mg at 2.08–2.28 Å, 1 Sb at 2.23 Å
O ×2; neighbours 6 Mg at 2.10–2.18 Å
O ×2; neighbours 6 Mg at 2.11–2.20 Å
O ×1; neighbours 1 B at 1.43 Å, 4 Mg at 2.02–2.31 Å
O ×1; neighbours 2 Sb at 1.99–2.26 Å, 4 Mg at 2.24–2.55 Å
O ×1; neighbours 6 Mg at 2.10–2.13 Å
O ×1; neighbours 6 Mg at 2.07–2.18 Å
O ×1; neighbours 1 Sb at 1.91 Å, 4 Mg at 2.20 Å
O ×1; neighbours 1 B at 1.45 Å, 4 Mg at 2.02–2.29 Å
O ×1; neighbours 6 Mg at 2.08–2.17 Å
O ×1; neighbours 6 Mg at 2.09–2.23 Å
Volume 311.1 Å³ per formula unit, formation energy -2.710 eV/atom

Li2FeP2O7
Space group P2_1 (No. 4), 96 atoms in the conventional cell
Cell: a = 7.648 Å, b = 18.349 Å, c = 8.147 Å, β = 92.67 °
Li ×2; neighbours 3 O at 1.87–2.01 Å
Li ×2; neighbours 3 O at 1.84–2.05 Å
Li ×2; neighbours 4 O at 1.83–2.11 Å
Li ×2; neighbours 4 O at 1.96–2.18 Å
Li ×2; neighbours 4 O at 1.92–2.28 Å
Li ×2; neighbours 4 O at 1.99–2.05 Å
Li ×2; neighbours 5 O at 1.89–2.33 Å
Li ×2; neighbours 4 O at 2.07–2.28 Å
Fe ×2; neighbours 6 O at 2.07–2.22 Å
Fe ×2; neighbours 6 O at 2.00–2.23 Å
Fe ×2; neighbours 6 O at 2.06–2.18 Å
Fe ×2; neighbours 6 O at 1.97–2.22 Å
P ×2; neighbours 4 O at 1.49–1.61 Å
P ×2; neighbours 4 O at 1.51–1.62 Å
P ×2; neighbours 4 O at 1.52–1.60 Å
P ×2; neighbours 4 O at 1.50–1.61 Å
P ×2; neighbours 4 O at 1.48–1.62 Å
P ×2; neighbours 4 O at 1.50–1.61 Å
P ×2; neighbours 4 O at 1.51–1.64 Å
P ×2; neighbours 4 O at 1.49–1.62 Å
O ×2; neighbours 1 P at 1.49 Å, 2 Li at 1.89–2.00 Å
O ×2; neighbours 1 P at 1.51 Å, 2 Li at 1.87–2.03 Å
O ×2; neighbours 1 P at 1.53 Å, 3 Li at 1.92–2.28 Å
O ×2; neighbours 1 P at 1.50 Å, 2 Li at 1.83–1.99 Å
O ×2; neighbours 1 P at 1.50 Å, 2 Li at 1.92–1.96 Å
O ×2; neighbours 2 P at 1.60 Å
O ×2; neighbours 1 P at 1.48 Å, 1 Li at 1.84 Å
O ×2; neighbours 2 P at 1.61 Å
O ×2; neighbours 1 P at 1.52 Å, 1 Li at 1.93 Å, 1 Fe at 2.13 Å
O ×2; neighbours 1 P at 1.51 Å, 1 Fe at 2.00 Å
O ×2; neighbours 1 P at 1.53 Å, 2 Li at 1.87–2.32 Å, 1 Fe at 2.14 Å
O ×2; neighbours 1 P at 1.53 Å, 2 Li at 2.01–2.05 Å, 1 Fe at 2.12 Å
O ×2; neighbours 2 P at 1.61–1.64 Å, 1 Li at 2.11 Å
O ×2; neighbours 2 P at 1.62 Å
O ×2; neighbours 1 P at 1.52 Å, 1 Fe at 2.07 Å, 1 Li at 2.17 Å
O ×2; neighbours 1 P at 1.54 Å, 2 Li at 2.01–2.18 Å, 1 Fe at 2.08 Å
O ×2; neighbours 1 P at 1.55 Å, 2 Li at 2.04–2.24 Å, 1 Fe at 2.13 Å
O ×2; neighbours 1 P at 1.52 Å, 1 Li at 2.07 Å, 1 Fe at 2.13 Å
O ×2; neighbours 1 P at 1.53 Å, 2 Fe at 2.05–2.22 Å
O ×2; neighbours 1 P at 1.51 Å, 2 Fe at 2.07–2.18 Å
O ×2; neighbours 1 P at 1.51 Å, 2 Fe at 2.06–2.13 Å
O ×2; neighbours 1 P at 1.54 Å, 1 Li at 2.12 Å, 2 Fe at 2.19 Å
O ×2; neighbours 1 P at 1.51 Å, 2 Li at 1.99–2.05 Å, 1 Fe at 2.18 Å
O ×2; neighbours 1 P at 1.49 Å, 1 Li at 1.98 Å, 1 Fe at 2.07 Å
O ×2; neighbours 1 P at 1.50 Å, 1 Fe at 1.97 Å
O ×2; neighbours 1 P at 1.51 Å, 2 Fe at 2.21 Å, 1 Li at 2.33 Å
O ×2; neighbours 1 P at 1.52 Å, 1 Li at 2.05 Å, 2 Fe at 2.12–2.23 Å
O ×2; neighbours 1 P at 1.51 Å, 1 Fe at 2.08 Å, 1 Li at 2.28 Å
Volume 142.8 Å³ per formula unit, formation energy -2.392 eV/atom


## Crystal structures (±5 kJ/mol per atom)

### Zr2ZnAl3
Space group R-3m (No. 166), 18 atoms in the conventional cell
Cell: a = 5.296 Å, c = 12.738 Å
Zr ×6 at 0.6667 0.3333 0.7087; neighbours 9 Al at 3.07–3.09 Å, 3 Zn at 3.10 Å, 4 Zr at 3.17–3.24 Å
Al ×9 at 0.0000 0.5000 0.5000; neighbours 2 Zn at 2.62 Å, 4 Al at 2.65 Å, 6 Zr at 3.07–3.09 Å
Zn ×3 at 0.3333 0.6667 0.6667; neighbours 6 Al at 2.62 Å, 6 Zr at 3.10 Å
Volume 103.1 Å³ per formula unit, formation energy -312 kJ/mol
Same arrangement of atoms: Dy2FeAl3, Er2CoAl3, Ta2V3Mn, Dy2CoAl3

---

### Cs2NaFeF6
Space group Fm-3m (No. 225), 40 atoms in the conventional cell
Cell: a = 8.661 Å
Cs ×8 at 0.7500 0.2500 0.2500; neighbours 12 F at 3.07 Å
Na ×4 at 0.5000 0.0000 0.0000; neighbours 6 F at 2.38 Å
Fe ×4 at 0.0000 0.0000 0.0000; neighbours 6 F at 1.95 Å
F ×24 at 0.5000 0.2752 0.0000; neighbours 1 Fe at 1.95 Å, 1 Na at 2.38 Å, 4 Cs at 3.07 Å
Volume 162.4 Å³ per formula unit, formation energy -2850 kJ/mol
Same arrangement of atoms: K2NiHgF6, K2AuMoF6, NdEu2SbO6, Cs2NaAlH6


## Polymorphs of Mg6ZrZn (±1.2 kcal/mol)

a) Amm2, 169.1 Å³ per formula unit, energy above the lowest 0.8 kcal/mol
   Mg: 8 Mg at 3.02–3.15 Å, 1 Zn at 3.07 Å, 2 Zr at 3.18–3.23 Å
   Mg: 8 Mg at 2.98–3.37 Å, 2 Zn at 3.05 Å, 2 Zr at 3.08 Å
   Mg: 2 Zn at 3.00 Å, 10 Mg at 3.05–3.37 Å
   Mg: 2 Zr at 3.01 Å, 10 Mg at 3.05–3.21 Å
   Zr: 10 Mg at 3.01–3.23 Å, 2 Zn at 3.05 Å
   Zn: 8 Mg at 3.00–3.07 Å, 2 Zr at 3.05 Å
b) Amm2, 170.5 Å³ per formula unit, energy above the lowest 0.0 kcal/mol
   Mg: 8 Mg at 3.04–3.23 Å, 1 Zn at 3.07 Å, 2 Zr at 3.09 Å
   Mg: 10 Mg at 3.03–3.23 Å, 2 Zn at 3.12 Å
   Mg: 8 Mg at 3.04–3.25 Å, 2 Zn at 3.10 Å, 2 Zr at 3.10–3.28 Å
   Mg: 10 Mg at 3.03–3.25 Å, 2 Zr at 3.13 Å
   Zr: 2 Zn at 2.93 Å, 10 Mg at 3.09–3.28 Å
   Zn: 2 Zr at 2.93 Å, 8 Mg at 3.07–3.12 Å


## Polymorphs of MgZrZn2 (±7 meV/atom)

A) P4/mmm, 71.6 Å³ per formula unit, relative energy 0 meV/atom; a = 4.482 Å, c = 3.564 Å
   Mg (0.500, 0.500, 0.500): 8 Zn at 2.86 Å, 4 Zr at 3.17 Å
   Zr (0.000, 0.000, 0.500): 8 Zn at 2.86 Å, 4 Mg at 3.17 Å, 2 Zr at 3.56 Å
   Zn (0.000, 0.500, 0.000): 4 Mg at 2.86 Å, 4 Zr at 2.86 Å
B) Fm-3m, 70.2 Å³ per formula unit, relative energy 40 meV/atom; a = 6.548 Å
   Mg (0.000, 0.500, 0.000): 8 Zn at 2.84 Å, 6 Zr at 3.27 Å
   Zr (0.500, 0.000, 0.500): 8 Zn at 2.84 Å, 6 Mg at 3.27 Å
   Zn (0.750, 0.250, 0.250): 4 Mg at 2.84 Å, 4 Zr at 2.84 Å